# Reaction energies between solids at 0 K (calculated, from a machine-learned potential)

2 KCl + CaI2 ⟶ 2 KI + CaCl2   -47 ± 5 kJ/mol
4 GaF3 + 3 HfS2 ⟶ 2 Ga2S3 + 3 HfF4   -574 ± 60 kJ/mol
GaCl3 + LuN ⟶ GaN + LuCl3   -176 ± 20 kJ/mol

* * *

2 CsF + SrSe -> Cs2Se + SrF2   −0.37 ± 0.18 eV
3 BeBr2 + La2O3 -> 3 BeO + 2 LaBr3   −7.75 ± 0.2 eV
2 Mg3N2 + 3 ZrO2 -> 6 MgO + Zr3N4   −6.06 ± 0.6 eV

* * *

Na2Se + BaI2 -> 2 NaI + BaSe
Formation energies (eV): Na2Se -3.80; BaI2 -6.32; NaI -3.00; BaSe -4.79.
ΔE = 2×(-3.00) + 1×(-4.79) − 1×(-3.80) − 1×(-6.32) = -0.67 ± 0.18 eV

3 CaSe + 2 NdF3 -> 3 CaF2 + Nd2Se3
Formation energies (eV): CaSe -4.628; NdF3 -17.610; CaF2 -12.776; Nd2Se3 -11.027.
ΔE = 3×(-12.776) + 1×(-11.027) − 3×(-4.628) − 2×(-17.610) ≈ -0.25 ± 0.4 eV

2 BeTe + ZrF4 -> 2 BeF2 + ZrTe2
Formation energies (eV): BeTe -1.12; ZrF4 -19.89; BeF2 -10.73; ZrTe2 -3.08.
ΔE = 2×(-10.73) + 1×(-3.08) − 2×(-1.12) − 1×(-19.89) = -2.41 ± 0.3 eV

2 CaF2 + ZrO2 -> 2 CaO + ZrF4
Formation energies (eV): CaF2 -12.7756; ZrO2 -11.3988; CaO -6.5841; ZrF4 -19.8872.
ΔE = 2×(-6.5841) + 1×(-19.8872) − 2×(-12.7756) − 1×(-11.3988) ≈ 3.89 ± 0.15 eV

2 Ga2Te3 + 3 ZrI4 -> 4 GaI3 + 3 ZrTe2
Formation energies (eV): Ga2Te3 -2.044; ZrI4 -5.165; GaI3 -2.330; ZrTe2 -3.079.
ΔE = 4×(-2.330) + 3×(-3.079) − 2×(-2.044) − 3×(-5.165) ≈ 1.03 ± 0.8 eV

3 LiI + YBr3 -> 3 LiBr + YI3
Formation energies (eV): LiI -2.820; YBr3 -8.644; LiBr -3.573; YI3 -6.544.
ΔE = 3×(-3.573) + 1×(-6.544) − 3×(-2.820) − 1×(-8.644) ≈ -0.16 ± 0.07 eV